## Reactions of Cs2O with oxides of group 13 (computed, ±14 kJ/mol)

element  reaction                    reaction energy per formula unit formed (kJ/mol)
B        3 B2O3 + Cs2O → 2 CsB3O5    -249
In       3 In2O3 + Cs2O → 2 CsIn3O5  -67
Tl       3 Tl2O3 + Cs2O → 2 CsTl3O5  -98

* * *

## Reactions of Cs2O with oxides of group 13 (±1.5 kcal/mol)

{"element": "B", "reaction": "B2O3 + Cs2O ⟶ 2 CsBO2", "energy per formula unit of product (kcal/mol)": "-40"}
{"element": "Al", "reaction": "Al2O3 + Cs2O ⟶ 2 CsAlO2", "energy per formula unit of product (kcal/mol)": "-27"}
{"element": "Ga", "reaction": "Ga2O3 + Cs2O ⟶ 2 CsGaO2", "energy per formula unit of product (kcal/mol)": "-25"}
{"element": "In", "reaction": "In2O3 + Cs2O ⟶ 2 CsInO2", "energy per formula unit of product (kcal/mol)": "-8"}
{"element": "Tl", "reaction": "Tl2O3 + Cs2O ⟶ 2 CsTlO2", "energy per formula unit of product (kcal/mol)": "-16"}